Relaxed crystal structures (computed, ±1.2 kcal/mol per atom)

K4ZnP2
Space group R-3m (No. 166), 21 atoms in the conventional cell
Cell: a = 5.589 Å, c = 26.044 Å
K ×6 at 0.3333 0.6667 0.8750; neighbours 4 P at 3.21–3.39 Å, 7 K at 3.73–4.63 Å
K ×6 at 0.6667 0.3333 0.7196; neighbours 3 P at 3.33 Å, 3 Zn at 3.51 Å, 7 K at 3.73–4.63 Å
Zn ×3 at 0.0000 0.0000 0.0000; neighbours 2 P at 2.21 Å, 6 K at 3.51 Å
P ×6 at 0.3333 0.6667 0.7516; neighbours 1 Zn at 2.21 Å, 7 K at 3.21–3.39 Å
Volume 234.9 Å³ per formula unit, formation energy -75 kcal/mol

TiAl
Space group P-6m2 (No. 187), 2 atoms in the conventional cell
Cell: a = 2.894 Å, c = 4.591 Å
Ti ×1 at 0.3333 0.6667 0.0000; neighbours 6 Al at 2.84 Å, 6 Ti at 2.89 Å
Al ×1 at 0.6667 0.3333 0.5000; neighbours 6 Ti at 2.84 Å, 6 Al at 2.89 Å
Volume 33.3 Å³ per formula unit, formation energy -12 kcal/mol

K4HfO4
Space group P-1 (No. 2), 18 atoms in the conventional cell
Cell: a = 6.504 Å, b = 6.514 Å, c = 9.752 Å, α = 80.37 °, β = 71.91 °, γ = 67.28 °
K ×2 at 0.9577 0.2257 0.6133; neighbours 5 O at 2.71–2.90 Å
K ×2 at 0.4033 0.2672 0.8277; neighbours 5 O at 2.66–3.35 Å
K ×2 at 0.2407 0.7606 0.9783; neighbours 4 O at 2.62–2.68 Å
K ×2 at 0.4842 0.7283 0.5596; neighbours 5 O at 2.66–2.86 Å
Hf ×2 at 0.8449 0.7209 0.7554; neighbours 4 O at 1.96 Å
O ×2 at 0.7072 0.9642 0.6258; neighbours 1 Hf at 1.96 Å, 5 K at 2.66–2.75 Å
O ×2 at 0.8444 0.4595 0.3566; neighbours 1 Hf at 1.97 Å, 5 K at 2.71–2.90 Å
O ×2 at 0.6541 0.5338 0.8062; neighbours 1 Hf at 1.96 Å, 5 K at 2.66–2.86 Å
O ×2 at 0.8454 0.8530 0.9214; neighbours 1 Hf at 1.96 Å, 4 K at 2.62–3.35 Å
Volume 180.9 Å³ per formula unit, formation energy -481 kcal/mol

Sr6In2NF
Space group Fm-3m (No. 225), 40 atoms in the conventional cell
Cell: a = 10.489 Å
Sr ×24 at 0.2583 0.0000 0.0000; neighbours 1 N at 2.54 Å, 1 F at 2.71 Å, 4 Sr at 3.59 Å, 4 In at 3.71 Å
In ×8 at 0.2500 0.2500 0.7500; neighbours 12 Sr at 3.71 Å
N ×4 at 0.5000 0.5000 0.5000; neighbours 6 Sr at 2.54 Å
F ×4 at 0.0000 0.0000 0.0000; neighbours 6 Sr at 2.71 Å
Volume 288.5 Å³ per formula unit, formation energy -241 kcal/mol